Crystal structures of BiS2 (calculated, from a machine-learned potential, ±1.9 kJ/mol)

1) P-1, 76.2 Å³ per formula unit, energy above the lowest 10.9 kJ/mol; a = 3.948 Å, b = 5.660 Å, c = 7.672 Å, α = 107.6 °, β = 90.6 °, γ = 110.0 °
   Bi (0.902, 0.805, 0.678): 5 S at 2.55–2.85 Å
   S (0.596, 0.206, 0.065): 1 S at 2.09 Å, 2 Bi at 2.80–2.81 Å
   S (0.652, 0.302, 0.602): 3 Bi at 2.55–2.85 Å

2) C2/m, 71.0 Å³ per formula unit, energy above the lowest 0.0 kJ/mol; a = 15.749 Å, b = 3.999 Å, c = 11.347 Å, β = 127.4 °
   Bi (0.299, 0.000, 0.399): 8 S at 2.60–3.40 Å
   Bi (0.893, 0.500, 0.112): 6 S at 2.59–3.29 Å
   S (0.844, 0.500, 0.661): 4 Bi at 2.60–3.29 Å
   S (0.287, 0.500, 0.152): 5 Bi at 2.59–3.35 Å
   S (0.922, 0.000, 0.962): 1 S at 2.06 Å, 3 Bi at 2.83–3.40 Å
   S (0.034, 0.000, 0.445): 1 S at 2.08 Å, 2 Bi at 2.89 Å


Relaxed crystal structure (±0.03 eV/atom)

BiS
Space group C2/m (No. 12), 48 atoms in the conventional cell
Cell: a = 5.833 Å, b = 36.074 Å, c = 7.512 Å, β = 129.46 °
Bi ×8 at 0.5107 0.0424 0.7398
Bi ×8 at 0.5197 0.2086 0.7452
Bi ×8 at 0.5193 0.3743 0.7437
S ×8 at 0.5501 0.4501 0.7769
S ×8 at 0.5421 0.1316 0.7733
S ×8 at 0.5397 0.2903 0.7717
Volume 50.9 Å³ per formula unit, formation energy -0.161 eV/atom


Mixtures of solids and their lowest-energy products at 0 K

Bi2S3 + TcS2: no products of lower energy found
CaCl2 + YbCl3: no products of lower energy found
Nb2O5 + 3 Gd2O3 ⟶ 2 Gd3NbO7   -235 ± 40 kJ/mol
BaO + Ta: no products of lower energy found


Crystal structures of LiBi2S3O12 (±3 kcal/mol)

a) R-3c, 254.3 Å³ per formula unit, energy above the lowest 14.5 kcal/mol; a = 9.316 Å, c = 20.303 Å
   Li: 6 O at 2.27 Å
   Bi: 6 O at 2.39 Å
   S: 4 O at 1.47 Å
   O: 1 S at 1.47 Å, 0 to 1 Li at 2.27 Å, 1 Bi at 2.39 Å

b) P2_1/c, 253.2 Å³ per formula unit, energy above the lowest 0.0 kcal/mol; a = 8.865 Å, b = 8.988 Å, c = 15.459 Å, β = 124.7 °
   Li: 4 O at 1.88–1.96 Å
   Bi: 5 to 7 O at 2.21–2.86 Å
   S: 4 O at 1.45–1.50 Å
   O: 1 S at 1.45–1.50 Å, 1 Bi at 2.21–2.86 Å, 0 to 1 Li at 1.88–1.96 Å